Crystal structures (computed, ±0.05 eV/atom)

### Sr3Ru2N4
Space group Pnna (No. 52), 36 atoms in the conventional cell
Cell: a = 6.224 Å, b = 10.278 Å, c = 8.989 Å
Sr ×8 at 0.6250 0.1550 0.9211; neighbours 6 N at 2.50–3.41 Å
Sr ×4 at 0.7500 0.5000 0.9078; neighbours 6 N at 2.62–2.81 Å
Ru ×4 at 0.7500 0.5000 0.2450; neighbours 4 N at 1.99–2.03 Å, 2 Ru at 2.60 Å
Ru ×4 at 0.6903 0.2500 0.2500; neighbours 4 N at 1.98–2.11 Å, 2 Ru at 2.60 Å
N ×8 at 0.9117 0.3563 0.1484; neighbours 2 Ru at 1.98 Å, 5 Sr at 2.54–3.41 Å
N ×8 at 0.4813 0.4030 0.3108; neighbours 2 Ru at 2.03–2.11 Å, 4 Sr at 2.50–2.85 Å
Volume 143.8 Å³ per formula unit, formation energy -0.287 eV/atom

---

### Sr3RuN3
Space group P6_3/m (No. 176), 14 atoms in the conventional cell
Cell: a = 7.713 Å, c = 5.266 Å
Sr ×6 at 0.9077 0.6407 0.2500; neighbours 5 N at 2.66–2.84 Å
Ru ×2 at 0.6667 0.3333 0.7500; neighbours 3 N at 1.86 Å
N ×6 at 0.8942 0.5864 0.7500; neighbours 1 Ru at 1.86 Å, 5 Sr at 2.66–2.84 Å
Volume 135.7 Å³ per formula unit, formation energy -0.525 eV/atom
Same arrangement of atoms: Sr3MnN3, Sr3CrN3, Ba3NbN3, Ca3TiN3